## Polymorphs of YbPd (computed, machine-learned potential, ±0.3 kcal/mol)

a) Pm-3m, 40.8 Å³ per formula unit, relative energy 0.3 kcal/mol
   Yb: 8 Pd at 2.98 Å, 6 Yb at 3.44 Å
   Pd: 8 Yb at 2.98 Å, 6 Pd at 3.44 Å
b) Pnma, 43.1 Å³ per formula unit, relative energy 0.0 kcal/mol
   Yb: 7 Pd at 2.92–3.03 Å, 10 Yb at 3.68–4.37 Å
   Pd: 2 Pd at 2.81 Å, 7 Yb at 2.92–3.03 Å


## Crystal structure (±1.2 kcal/mol per atom)

YbYPt2
Space group Fm-3m (No. 225), 16 atoms in the conventional cell
Cell: a = 6.872 Å
Yb ×4; neighbours 8 Pt at 2.98 Å, 6 Y at 3.44 Å
Y ×4; neighbours 8 Pt at 2.98 Å, 6 Yb at 3.44 Å
Pt ×8; neighbours 4 Y at 2.98 Å, 4 Yb at 2.98 Å
Volume 81.1 Å³ per formula unit, formation energy -96 kcal/mol
Same arrangement of atoms: CaTbPd2, SmDyZn2, HoAu2Sn, CuV2Br


### YbPtZn
Space group Pnma (No. 62), 12 atoms in the conventional cell
Cell: a = 6.898 Å, b = 4.185 Å, c = 7.907 Å
Yb ×4 at 0.9734 0.7500 0.6858; neighbours 6 Pt at 2.91–3.84 Å, 6 Zn at 3.10–3.29 Å, 6 Yb at 3.60–4.18 Å
Zn ×4 at 0.1489 0.2500 0.9323; neighbours 4 Pt at 2.61–2.65 Å, 6 Yb at 3.10–3.29 Å
Pt ×4 at 0.2683 0.2500 0.6165; neighbours 4 Zn at 2.61–2.65 Å, 6 Yb at 2.91–3.84 Å
Volume 57.1 Å³ per formula unit, formation energy -56 kcal/mol


## Crystal structure (±0.03 eV per atom)

### RbYbF3
Space group Pm-3m (No. 221), 5 atoms in the conventional cell
Cell: a = 4.538 Å
Rb ×1; neighbours 12 F at 3.21 Å
Yb ×1; neighbours 6 F at 2.27 Å
F ×3; neighbours 2 Yb at 2.27 Å, 4 Rb at 3.21 Å
Volume 93.5 Å³ per formula unit, formation energy -17.85 eV per formula unit